Crystal structures (computed, ±0.05 eV per atom)

### Pd2Cu3
Space group P4/mmm (No. 123), 10 atoms in the conventional cell
Cell: a = 2.974 Å, c = 14.447 Å
Cu ×2; neighbours 10 Cu at 2.48–2.97 Å, 4 Pd at 2.56 Å
Cu ×2; neighbours 8 Pd at 2.57 Å, 6 Cu at 2.95–2.97 Å
Cu ×1; neighbours 8 Pd at 2.57 Å, 6 Cu at 2.95–2.97 Å
Cu ×1; neighbours 12 Cu at 2.48–2.97 Å, 2 Pd at 2.78 Å
Pd ×2; neighbours 9 Cu at 2.56–2.78 Å, 5 Pd at 2.96 Å
Pd ×2; neighbours 8 Cu at 2.57 Å, 6 Pd at 2.96–2.97 Å
Volume 63.9 Å³ per formula unit, formation energy -0.66 eV per formula unit
Same arrangement of atoms: Ta3Ru2

---

### Pd3Cu
Space group I4/mmm (No. 139), 8 atoms in the conventional cell
Cell: a = 3.787 Å, c = 7.733 Å
Cu ×2; neighbours 12 Pd at 2.68–2.71 Å
Pd ×4; neighbours 8 Pd at 2.68–2.71 Å, 4 Cu at 2.71 Å
Pd ×2; neighbours 4 Cu at 2.68 Å, 8 Pd at 2.71 Å
Volume 55.5 Å³ per formula unit, formation energy -0.30 eV per formula unit
Same arrangement of atoms: CsK3, DyHo3, NaTl3, YbTb3

---

### PdCu
Space group R-3m (No. 166), 6 atoms in the conventional cell
Cell: a = 2.689 Å, c = 12.658 Å
Cu ×3; neighbours 6 Pd at 2.62 Å, 6 Cu at 2.69 Å
Pd ×3; neighbours 6 Cu at 2.62 Å, 6 Pd at 2.69 Å
Volume 26.4 Å³ per formula unit, formation energy -0.22 eV per formula unit
Same arrangement of atoms: FeRh, RhPt, CrPt, RhCu